Solid-state reactions, energies at 0 K (calculated, from a machine-learned potential)

2 MoO3 + 3 CuO → Cu3Mo2O9
Formation energies (kJ/mol): MoO3 -753.0; CuO -155.3; Cu3Mo2O9 -1995.9.
ΔE = 1×(-1995.9) − 2×(-753.0) − 3×(-155.3) ≈ -24 ± 20 kJ/mol

2 Tl2S + HfS2 → Tl4HfS4
Formation energies (kJ/mol): Tl2S -84.1; HfS2 -515.1; Tl4HfS4 -741.5.
ΔE = 1×(-741.5) − 2×(-84.1) − 1×(-515.1) ≈ -58 ± 20 kJ/mol

Tl2S + SnS2 → Tl2SnS3
Formation energies (kJ/mol): Tl2S -84; SnS2 -149; Tl2SnS3 -255.
ΔE = 1×(-255) − 1×(-84) − 1×(-149) = -22 ± 13 kJ/mol

BaO + Ce2O3 → BaCe2O4
Formation energies (kJ/mol): BaO -553; Ce2O3 -1810; BaCe2O4 -2379.
ΔE = 1×(-2379) − 1×(-553) − 1×(-1810) = -16 ± 11 kJ/mol

3 NaF + HfF4 → Na3HfF7
Formation energies (kJ/mol): NaF -576.3; HfF4 -1941.1; Na3HfF7 -3738.8.
ΔE = 1×(-3738.8) − 3×(-576.3) − 1×(-1941.1) ≈ -69 ± 8 kJ/mol

La2O3 + 2 NiO → Ni2La2O5
Formation energies (kJ/mol): La2O3 -1792; NiO -237; Ni2La2O5 -2242.
ΔE = 1×(-2242) − 1×(-1792) − 2×(-237) = 24 ± 14 kJ/mol

Bi2Se3 + Cs2Se → 2 CsBiSe2
Formation energies (kJ/mol): Bi2Se3 -147; Cs2Se -374; CsBiSe2 -265.
ΔE = 2×(-265) − 1×(-147) − 1×(-374) = -9 ± 20 kJ/mol

FeS + 4 ZnS → Zn4FeS5
Formation energies (kJ/mol): FeS -89.7; ZnS -201.9; Zn4FeS5 -892.3.
ΔE = 1×(-892.3) − 1×(-89.7) − 4×(-201.9) ≈ 5 ± 20 kJ/mol

---

Isostructural R3MoO7, R = La, Pr, Nd, Sm, Eu and Gd, P2_12_12_1 (No. 19) (±0.03 eV/atom)

| compound | a (Å) | b (Å) | c (Å) | R–O distance (Å) | energy of formation (eV/atom) |
| --- | --- | --- | --- | --- | --- |
| La3MoO7 | 7.595 | 7.706 | 11.040 | 2.32 | -3.276 |
| Pr3MoO7 | 7.461 | 7.603 | 10.819 | 2.27 | -3.279 |
| Nd3MoO7 | 7.449 | 7.571 | 10.737 | 2.25 | -3.285 |
| Sm3MoO7 | 7.412 | 7.512 | 10.594 | 2.23 | -3.286 |
| Eu3MoO7 | 7.405 | 7.489 | 10.570 | 2.22 | -3.061 |
| Gd3MoO7 | 7.390 | 7.453 | 10.499 | 2.21 | -3.307 |